# Relaxed crystal structure (calculated, from a machine-learned potential, ±0.03 eV per atom)

AgInP2S6
Space group P-31c (No. 163), 20 atoms in the conventional cell
Cell: a = 6.152 Å, c = 12.840 Å
In ×2; neighbours 6 S at 2.63 Å
Ag ×2; neighbours 6 S at 2.76 Å
P ×4; neighbours 3 S at 2.03 Å, 1 P at 2.22 Å
S ×12; neighbours 1 P at 2.03 Å, 1 In at 2.63 Å, 1 Ag at 2.76 Å
Volume 210.4 Å³ per formula unit, formation energy −4.36 eV per formula unit